Solid-state reactions, energies at 0 K (computed)

3 Na2Se + 2 LaBr3 ⟶ 6 NaBr + La2Se3   -88 ± 12 kcal/mol
Na3N + NdF3 ⟶ 3 NaF + NdN   -99 ± 6 kcal/mol
BeBr2 + MgF2 ⟶ BeF2 + MgBr2   -16 ± 1 kcal/mol
2 Li3N + 3 MgF2 ⟶ 6 LiF + Mg3N2   -105 ± 13 kcal/mol

* * *

Na2SeO5 polymorphs (±1.2 kcal/mol)

A) P1, 119.5 Å³ per formula unit, relative energy 0.0 kcal/mol
   Na: 6 to 7 O at 2.26–3.03 Å
   Se: 3 O at 1.64–1.90 Å
   O: 0 to 1 Se at 1.64–1.90 Å, 2 to 3 Na at 2.26–3.03 Å, 0 to 2 O at 1.33–1.45 Å

B) Cmcm, 142.8 Å³ per formula unit, relative energy 37.3 kcal/mol
   Na: 6 to 8 O at 2.08–3.02 Å
   Se: 5 O at 1.64–2.02 Å
   O: 1 Se at 1.64–2.02 Å, 2 to 3 Na at 2.08–3.02 Å, 0 to 1 O at 1.49 Å

* * *

NaSe2O6 polymorphs (±1.4 kcal/mol)

a) Pc, 139.7 Å³ per formula unit, relative energy 0.0 kcal/mol; a = 5.569 Å, b = 5.126 Å, c = 10.152 Å, β = 105.5 °
   Na: 5 O at 2.28–2.48 Å
   Se: 3 to 4 O at 1.60–1.80 Å
   O: 1 to 2 Se at 1.60–1.80 Å, 0 to 1 Na at 2.28–2.48 Å
b) Pc, 137.7 Å³ per formula unit, relative energy 20.5 kcal/mol; a = 5.533 Å, b = 4.981 Å, c = 11.407 Å, β = 118.9 °
   Na: 6 O at 2.29–2.58 Å
   Se: 3 O at 1.59–1.65 Å
   O: 1 Se at 1.59–1.65 Å, 1 Na at 2.29–2.58 Å

* * *

Isostructural Na6GSe4, G = Mn, Fe, Co and Zn, P6_3mc (No. 186) (±0.03 eV per atom)

compound,a (Å),c (Å),volume per formula unit (Å³),G–Se distance (Å),formation energy (eV per formula unit)
Na6MnSe4,9.328,7.172,270.2,2.53,-13.60
Na6FeSe4,9.273,7.127,265.3,2.49,-12.23
Na6CoSe4,9.234,7.104,262.3,2.45,-12.11
Na6ZnSe4,9.248,7.109,263.3,2.47,-13.42

* * *

Solid-state reactions, energies at 0 K

Na2Se + Dy2Se3 ⟶ 2 NaDySe2
Formation energies (kJ/mol): Na2Se −367.1; Dy2Se3 −1047.3; NaDySe2 −763.7.
ΔE = 2×(−763.7) − 1×(−367.1) − 1×(−1047.3) ≈ −113 ± 20 kJ/mol

Ge3N4 + Mn3N2 ⟶ 3 MnGeN2
Formation energies (kJ/mol): Ge3N4 −114.0; Mn3N2 −170.1; MnGeN2 −145.6.
ΔE = 3×(−145.6) − 1×(−114.0) − 1×(−170.1) ≈ −153 ± 40 kJ/mol

* * *

Isostructural NaGSe2, G = Ce, Pr, Nd, Gd, Dy, Ho and Er, R-3m (No. 166) (±3 kJ/mol per atom)

compound,a (Å),c (Å),volume per formula unit (Å³),formation energy (kJ/mol)
NaCeSe2,4.282,20.582,109.0,-760
NaPrSe2,4.249,20.580,107.3,-753
NaNdSe2,4.222,20.604,106.0,-754
NaGdSe2,4.136,20.646,102.0,-753
NaDySe2,4.121,20.541,100.7,-764
NaHoSe2,4.110,20.526,100.1,-764
NaErSe2,4.094,20.517,99.3,-767

* * *

Mixtures of solids and their lowest-energy products at 0 K

Na2Se + Be: no products of lower energy found

3 TiSe2 + Mo ⟶ MoSe2 + Ti3Se4
Formation energies (eV): TiSe2 -3.686; Mo 0.000; MoSe2 -2.290; Ti3Se4 -9.458.
ΔE = 1×(-2.290) + 1×(-9.458) − 3×(-3.686) − 1×(0.000) ≈ -0.69 ± 0.4 eV

3 TcCl4 + 4 Sc ⟶ 3 Tc + 4 ScCl3
Formation energies (eV): TcCl4 -4.031; Sc 0.000; Tc 0.000; ScCl3 -9.856.
ΔE = 3×(0.000) + 4×(-9.856) − 3×(-4.031) − 4×(0.000) ≈ -27.33 ± 0.4 eV

2 CdO + Rb2O ⟶ Rb2Cd2O3
Formation energies (eV): CdO -2.66; Rb2O -3.36; Rb2Cd2O3 -9.25.
ΔE = 1×(-9.25) − 2×(-2.66) − 1×(-3.36) = -0.57 ± 0.12 eV

SrI2 + TbI3: no products of lower energy found

ThS2 + Bi: no products of lower energy found

Ga2Te3 + GeTe: no products of lower energy found

Nd2O3 + Rh: no products of lower energy found

* * *

Solid-state reactions, energies at 0 K

Na2Se + 2 CsF → 2 NaF + Cs2Se   -0.51 ± 0.2 eV
Cd3N2 + Nd2Se3 → 3 CdSe + 2 NdN   -2.18 ± 0.3 eV
6 KF + Zn3N2 → 2 K3N + 3 ZnF2   15.40 ± 0.6 eV
3 MgSe + 2 ScCl3 → 3 MgCl2 + Sc2Se3   -1.01 ± 0.4 eV